## Polymorphs of NdTaO4 (computed, machine-learned potential, ±7 meV/atom)

1) P2_1/c, 77.6 Å³ per formula unit, relative energy 14 meV/atom; a = 7.552 Å, b = 5.438 Å, c = 7.672 Å, β = 99.7 °
   Nd (0.850, 0.226, 0.103): 8 O at 2.30–2.77 Å
   Ta (0.665, 0.731, 0.309): 6 O at 1.91–2.05 Å
   O (0.833, 0.509, 0.870): 1 Ta at 1.91 Å, 3 Nd at 2.34–2.77 Å
   O (0.884, 0.989, 0.832): 1 Ta at 2.02 Å, 3 Nd at 2.30–2.49 Å
   O (0.667, 0.853, 0.058): 2 Ta at 1.96–2.04 Å, 1 Nd at 2.44 Å
   O (0.560, 0.409, 0.198): 2 Ta at 1.95–2.05 Å, 1 Nd at 2.62 Å
2) P2/c, 77.7 Å³ per formula unit, relative energy 0 meV/atom; a = 5.217 Å, b = 5.561 Å, c = 5.398 Å, β = 96.8 °
   Nd (0.000, 0.235, 0.250): 8 O at 2.36–2.57 Å
   Ta (0.500, 0.312, 0.750): 6 O at 1.87–2.20 Å
   O (0.726, 0.438, 0.507): 2 Ta at 1.99–2.20 Å, 2 Nd at 2.39–2.57 Å
   O (0.256, 0.908, 0.109): 1 Ta at 1.87 Å, 2 Nd at 2.36–2.43 Å
3) C2/c, 77.7 Å³ per formula unit, relative energy 6 meV/atom; a = 7.091 Å, b = 11.167 Å, c = 5.093 Å, β = 129.6 °
   Nd (0.500, 0.868, 0.250): 8 O at 2.36–2.53 Å
   Ta (0.000, 0.902, 0.250): 6 O at 1.86–2.31 Å
   O (0.766, 0.969, 0.794): 2 Ta at 1.95–2.31 Å, 2 Nd at 2.42–2.53 Å
   O (0.152, 0.793, 0.161): 1 Ta at 1.86 Å, 2 Nd at 2.36–2.43 Å


## Polymorphs of NdTe (±0.3 kcal/mol)

1) Fm-3m, 61.0 Å³ per formula unit, relative energy 0.0 kcal/mol
   Nd: 6 Te at 3.12 Å, 12 Nd at 4.42 Å
   Te: 6 Nd at 3.12 Å

2) P4/mmm, 69.8 Å³ per formula unit, relative energy 71.3 kcal/mol
   Nd: 2 Te at 3.06 Å, 8 Nd at 3.37–4.77 Å
   Te: 2 Nd at 3.06 Å


## Polymorphs of NdTm3 (±3 kJ/mol)

1) P6_3/mmc, 122.9 Å³ per formula unit, relative energy 0.0 kJ/mol
   Nd: 12 Tm at 3.49–3.55 Å, 6 Nd at 4.97 Å
   Tm: 8 Tm at 3.48–3.57 Å, 4 Nd at 3.49–3.55 Å
2) Pm-3m, 122.1 Å³ per formula unit, relative energy 10.2 kJ/mol
   Nd: 12 Tm at 3.51 Å, 6 Nd at 4.96 Å
   Tm: 8 Tm at 3.51 Å, 4 Nd at 3.51 Å